Solid-state reactions, energies at 0 K (calculated, machine-learned potential)

2 MgI2 + HfF4 -> 2 MgF2 + HfI4   −0.78 ± 0.08 eV
2 LiF + Rb2O -> Li2O + 2 RbF   −1.58 ± 0.12 eV